Lowest-energy products of mixtures of solids, 0 K (calculated, from a machine-learned potential)

TiCl4 + BaCl2: no products of lower energy found

NbF5 + CF4: no products of lower energy found

RhCl3 + Pd: no products of lower energy found

TiCl4 + 2 Eu → Ti + 2 EuCl2   -197 ± 3 kcal/mol
SiSe2 + ReSe2: no products of lower energy found
TmCl3 + Ga: no products of lower energy found
MnS + NiS: no products of lower energy found

TiCl3 polymorphs (±3 kJ/mol)

a) P-1, 94.6 Å³ per formula unit, relative energy 0.0 kJ/mol; a = 6.067 Å, b = 6.173 Å, c = 6.764 Å, α = 63.5 °, β = 63.8 °, γ = 60.6 °
   Ti (0.340, 0.321, 0.999): 6 Cl at 2.37–2.49 Å
   Cl (0.082, 0.431, 0.764): 2 Ti at 2.37–2.49 Å
   Cl (0.730, 0.080, 0.757): 2 Ti at 2.41 Å
   Cl (0.563, 0.275, 0.236): 2 Ti at 2.37–2.49 Å

b) C2/m, 95.3 Å³ per formula unit, relative energy 0.8 kJ/mol; a = 6.045 Å, b = 10.751 Å, c = 5.863 Å, β = 90.3 °
   Ti (0.000, 0.340, 0.000): 6 Cl at 2.37–2.49 Å
   Cl (0.819, 0.176, 0.234): 2 Ti at 2.37–2.49 Å
   Cl (0.848, 0.500, 0.240): 2 Ti at 2.41 Å

c) P-62m, 94.9 Å³ per formula unit, relative energy 2.8 kJ/mol; a = 6.169 Å, c = 5.761 Å
   Ti (0.000, 0.000, 0.764): 6 Cl at 2.38–2.43 Å, 1 Ti at 2.72 Å
   Cl (0.693, 0.000, 0.500): 2 Ti at 2.43 Å
   Cl (0.000, 0.316, 0.000): 2 Ti at 2.38 Å

Coordination of Ti by Cl alone, 73 crystal sites

6: share 93%. 4: share 7%.

Lowest-energy products of mixtures of solids, 0 K

TiCl4 + 2 Sr → Ti + 2 SrCl2
Formation energies (kJ/mol): TiCl4 -827.9; Sr 0.0; Ti 0.0; SrCl2 -837.4.
ΔE = 1×(0.0) + 2×(-837.4) − 1×(-827.9) − 2×(0.0) ≈ -847 ± 13 kJ/mol

PuO2 + As2O3: no products of lower energy found

MgI2 + NbI5: no products of lower energy found

TlI3 + CsI → CsTlI4
Formation energies (kJ/mol): TlI3 -130; CsI -348; CsTlI4 -495.
ΔE = 1×(-495) − 1×(-130) − 1×(-348) = -17 ± 4 kJ/mol

3 ZnBr2 + 2 Tm → 3 Zn + 2 TmBr3
Formation energies (kJ/mol): ZnBr2 -320.4; Tm 0.0; Zn 0.0; TmBr3 -778.5.
ΔE = 3×(0.0) + 2×(-778.5) − 3×(-320.4) − 2×(0.0) ≈ -596 ± 20 kJ/mol

4 CdO + 3 Fe → 4 Cd + Fe3O4
Formation energies (kJ/mol): CdO -256.8; Fe 0.0; Cd 0.0; Fe3O4 -1124.8.
ΔE = 4×(0.0) + 1×(-1124.8) − 4×(-256.8) − 3×(0.0) ≈ -98 ± 20 kJ/mol

HgCl2 + IrCl3: no products of lower energy found

2 AlI3 + 7 Pd → 2 Pd2Al + 3 PdI2
Formation energies (kJ/mol): AlI3 -302.86; Pd 0.00; Pd2Al -253.42; PdI2 -76.82.
ΔE = 2×(-253.42) + 3×(-76.82) − 2×(-302.86) − 7×(0.00) ≈ -132 ± 30 kJ/mol

YCl3 + BiCl3: no products of lower energy found

CoBr2 + TaBr5: no products of lower energy found

TiCl4 + MgCl2: no products of lower energy found

Bi2O3 + 2 Nd = 2 Bi + Nd2O3
Formation energies (kJ/mol): Bi2O3 -572; Nd 0; Bi 0; Nd2O3 -1807.
ΔE = 2×(0) + 1×(-1807) − 1×(-572) − 2×(0) = -1235 ± 13 kJ/mol

FeS + Tb2S3: no products of lower energy found

3 HgF2 + 2 Ho = 3 Hg + 2 HoF3
Formation energies (kJ/mol): HgF2 -445.9; Ho 0.0; Hg 0.0; HoF3 -1703.2.
ΔE = 3×(0.0) + 2×(-1703.2) − 3×(-445.9) − 2×(0.0) ≈ -2069 ± 20 kJ/mol

5 As2O3 + 6 Nb = 10 As + 3 Nb2O5
Formation energies (kJ/mol): As2O3 -665.38; Nb 0.00; As 0.00; Nb2O5 -1918.83.
ΔE = 10×(0.00) + 3×(-1918.83) − 5×(-665.38) − 6×(0.00) ≈ -2430 ± 60 kJ/mol

Al2S3 + 2 Pr = 2 Al + Pr2S3
Formation energies (kJ/mol): Al2S3 -638.2070; Pr 0.0000; Al 0.0000; Pr2S3 -1170.7048.
ΔE = 2×(0.0000) + 1×(-1170.7048) − 1×(-638.2070) − 2×(0.0000) ≈ -532 ± 20 kJ/mol